## Relaxed crystal structures (calculated, from a machine-learned potential, ±0.05 eV per atom)

SrBrO5
Space group P-1 (No. 2), 14 atoms in the conventional cell
Cell: a = 4.369 Å, b = 7.573 Å, c = 7.706 Å, α = 63.99 °, β = 74.94 °, γ = 78.60 °
Sr ×2 at 0.2069 0.7487 0.9348; neighbours 9 O at 2.49–3.25 Å
Br ×2 at 0.0793 0.2688 0.4006; neighbours 1 O at 1.85 Å
O ×2 at 0.3240 0.2831 0.7524; neighbours 1 O at 1.23 Å, 1 Sr at 2.84 Å
O ×2 at 0.5241 0.3811 0.7444; neighbours 1 O at 1.23 Å, 1 Sr at 2.72 Å
O ×2 at 0.2229 0.3778 0.1313; neighbours 1 Br at 1.85 Å, 3 Sr at 2.49–2.54 Å
O ×2 at 0.1601 0.9106 0.2013; neighbours 1 O at 1.31 Å, 2 Sr at 2.68–2.77 Å
O ×2 at 0.5767 0.0353 0.7952; neighbours 1 O at 1.31 Å, 2 Sr at 2.63–3.25 Å
Volume 110.1 Å³ per formula unit, formation energy -5.95 eV per formula unit

FeOF
Space group Pm (No. 6), 54 atoms in the conventional cell
Cell: a = 13.838 Å, b = 3.031 Å, c = 13.839 Å, β = 90.03 °
Fe ×1 at 0.0165 0.5000 0.9923; neighbours 3 O at 1.87 Å, 3 F at 2.07–2.13 Å
Fe ×1 at 0.3297 0.5000 0.0133; neighbours 3 O at 1.87–1.90 Å, 3 F at 2.08–2.11 Å
Fe ×1 at 0.6560 0.5000 0.0151; neighbours 2 O at 1.87 Å, 4 F at 2.01–2.12 Å
Fe ×1 at 0.1617 0.0000 0.1542; neighbours 3 O at 1.90–1.92 Å, 3 F at 2.06 Å
Fe ×1 at 0.4861 0.0000 0.1621; neighbours 4 O at 1.86–2.04 Å, 2 F at 2.20 Å
Fe ×1 at 0.8530 0.0000 0.1751; neighbours 2 O at 1.86 Å, 4 F at 1.95–2.11 Å
Fe ×1 at 0.9970 0.5000 0.3466; neighbours 4 O at 1.88–2.03 Å, 2 F at 2.10 Å
Fe ×1 at 0.3416 0.5000 0.3350; neighbours 5 O at 1.95–1.99 Å, 1 F at 2.14 Å
Fe ×1 at 0.6714 0.5000 0.3392; neighbours 1 O at 1.82 Å, 5 F at 1.95–2.02 Å
Fe ×1 at 0.4845 0.0000 0.4990; neighbours 3 O at 1.86 Å, 3 F at 2.14–2.16 Å
Fe ×1 at 0.1694 0.0000 0.4805; neighbours 3 O at 1.84–1.90 Å, 3 F at 2.13–2.21 Å
Fe ×1 at 0.8311 0.0000 0.4890; neighbours 3 O at 1.85–1.94 Å, 3 F at 2.06 Å
Fe ×1 at 0.9985 0.5000 0.6784; neighbours 3 O at 1.88–1.91 Å, 3 F at 2.07–2.10 Å
Fe ×1 at 0.3438 0.5000 0.6636; neighbours 3 O at 1.89 Å, 3 F at 2.04–2.07 Å
Fe ×1 at 0.6623 0.5000 0.6813; neighbours 3 O at 1.89 Å, 3 F at 2.05–2.12 Å
Fe ×1 at 0.1566 0.0000 0.8264; neighbours 3 O at 1.89 Å, 3 F at 2.02–2.10 Å
Fe ×1 at 0.4931 0.0000 0.8204; neighbours 3 O at 1.88 Å, 3 F at 2.04–2.14 Å
Fe ×1 at 0.8301 0.0000 0.8213; neighbours 3 O at 1.89 Å, 3 F at 2.10–2.13 Å
O ×1 at 0.2639 0.0000 0.0629; neighbours 3 Fe at 1.90 Å
O ×1 at 0.6042 0.0000 0.0742; neighbours 3 Fe at 1.87–2.04 Å
O ×1 at 0.0941 0.5000 0.1030; neighbours 3 Fe at 1.87–1.92 Å
O ×1 at 0.4365 0.5000 0.0964; neighbours 3 Fe at 1.87–1.90 Å
O ×1 at 0.9041 0.5000 0.2334; neighbours 3 Fe at 1.86–2.03 Å
O ×1 at 0.4004 0.0000 0.2652; neighbours 3 Fe at 1.86–1.97 Å
O ×1 at 0.2737 0.0000 0.3984; neighbours 3 Fe at 1.84–1.99 Å
O ×1 at 0.9324 0.0000 0.4017; neighbours 3 Fe at 1.85–1.92 Å
O ×1 at 0.1021 0.5000 0.4332; neighbours 3 Fe at 1.88 Å
O ×1 at 0.4432 0.5000 0.4330; neighbours 3 Fe at 1.86–1.95 Å
O ×1 at 0.7638 0.5000 0.4330; neighbours 3 Fe at 1.82–1.94 Å
O ×1 at 0.3987 0.0000 0.6030; neighbours 3 Fe at 1.87–1.89 Å
O ×1 at 0.5979 0.0000 0.7322; neighbours 3 Fe at 1.89 Å
O ×1 at 0.9348 0.0000 0.7337; neighbours 3 Fe at 1.89–1.91 Å
O ×1 at 0.1058 0.5000 0.7623; neighbours 3 Fe at 1.88 Å
O ×1 at 0.4292 0.5000 0.7712; neighbours 3 Fe at 1.88–1.90 Å
O ×1 at 0.7655 0.5000 0.7708; neighbours 3 Fe at 1.89 Å
O ×1 at 0.0680 0.0000 0.9303; neighbours 3 Fe at 1.88 Å
F ×1 at 0.9313 0.0000 0.0582; neighbours 3 Fe at 1.95–2.13 Å
F ×1 at 0.7737 0.5000 0.1043; neighbours 3 Fe at 2.04–2.11 Å
F ×1 at 0.2275 0.5000 0.2304; neighbours 3 Fe at 2.06–2.14 Å
F ×1 at 0.5725 0.5000 0.2388; neighbours 3 Fe at 1.95–2.20 Å
F ×1 at 0.0672 0.0000 0.2690; neighbours 3 Fe at 2.06–2.10 Å
F ×1 at 0.7325 0.0000 0.2643; neighbours 3 Fe at 2.02–2.08 Å
F ×1 at 0.6035 0.0000 0.3985; neighbours 3 Fe at 1.96–2.16 Å
F ×1 at 0.2294 0.5000 0.5708; neighbours 3 Fe at 2.04–2.13 Å
F ×1 at 0.5729 0.5000 0.5629; neighbours 3 Fe at 2.05–2.14 Å
F ×1 at 0.8948 0.5000 0.5677; neighbours 3 Fe at 2.06–2.10 Å
F ×1 at 0.0614 0.0000 0.5977; neighbours 3 Fe at 2.07–2.21 Å
F ×1 at 0.7332 0.0000 0.6011; neighbours 3 Fe at 2.06–2.12 Å
F ×1 at 0.2677 0.0000 0.7319; neighbours 3 Fe at 2.02–2.07 Å
F ×1 at 0.2380 0.5000 0.8937; neighbours 3 Fe at 2.08–2.10 Å
F ×1 at 0.5652 0.5000 0.9020; neighbours 3 Fe at 2.01–2.14 Å
F ×1 at 0.8965 0.5000 0.9034; neighbours 3 Fe at 2.07–2.10 Å
F ×1 at 0.3995 0.0000 0.9340; neighbours 3 Fe at 2.04–2.11 Å
F ×1 at 0.7325 0.0000 0.9405; neighbours 3 Fe at 2.12–2.13 Å
Volume 32.2 Å³ per formula unit, formation energy -6.25 eV per formula unit

LiMnH2OF4
Space group Pnma (No. 62), 36 atoms in the conventional cell
Cell: a = 5.287 Å, b = 12.213 Å, c = 5.367 Å
Li ×4 at 0.7099 0.2500 0.2677; neighbours 4 F at 2.01–2.05 Å, 2 O at 2.01–2.10 Å
Mn ×4 at 0.5000 0.5000 0.0000; neighbours 6 F at 1.82–2.12 Å
H ×8 at 0.9011 0.1864 0.8617; neighbours 1 O at 0.97 Å
O ×4 at 0.9516 0.2500 0.9563; neighbours 2 H at 0.97 Å, 2 Li at 2.01–2.10 Å
F ×8 at 0.7823 0.4564 0.8163; neighbours 2 Mn at 1.87–2.12 Å
F ×8 at 0.4639 0.3596 0.1106; neighbours 1 Mn at 1.82 Å, 2 Li at 2.01–2.05 Å
Volume 86.6 Å³ per formula unit, formation energy -20.94 eV per formula unit

Nd3Co29B10Si4
Space group P4/nmm (No. 129), 92 atoms in the conventional cell, origin choice 2
Cell: a = 11.156 Å, c = 7.823 Å
Nd ×4 at 0.5000 0.5000 0.0000; neighbours 16 Co at 2.90–3.31 Å, 4 Si at 3.20 Å, 4 B at 3.46 Å
Nd ×2 at 0.2500 0.7500 0.5000; neighbours 16 Co at 2.95–3.28 Å, 4 Si at 3.24 Å, 4 B at 3.31 Å
Co ×16 at 0.5881 0.4249 0.3363; neighbours 3 B at 2.05–2.11 Å, 1 Si at 2.33 Å, 7 Co at 2.49–2.66 Å, 2 Nd at 2.93–2.95 Å
Co ×8 at 0.5231 0.7500 0.5258; neighbours 3 B at 2.09–2.13 Å, 9 Co at 2.50–2.58 Å, 1 Si at 2.56 Å, 1 Nd at 3.05 Å
Co ×8 at 0.0857 0.2500 0.9729; neighbours 3 B at 2.06–2.11 Å, 1 Si at 2.35 Å, 7 Co at 2.54–2.60 Å, 2 Nd at 2.96 Å
Co ×8 at 0.1350 0.1350 0.2518; neighbours 2 B at 2.13 Å, 9 Co at 2.48–2.66 Å, 2 Si at 2.69 Å, 1 Nd at 2.90 Å
Co ×8 at 0.1404 0.1404 0.6994; neighbours 4 B at 2.05–2.11 Å, 9 Co at 2.45–2.54 Å, 1 Nd at 3.23 Å
Co ×8 at 0.8603 0.2500 0.8881; neighbours 1 B at 1.91 Å, 3 Si at 2.38–2.41 Å, 6 Co at 2.46–2.62 Å, 3 Nd at 3.28–3.31 Å
Co ×2 at 0.7500 0.7500 0.5328; neighbours 12 Co at 2.48–2.53 Å
Si ×8 at 0.7500 0.4302 0.8249; neighbours 9 Co at 2.33–2.69 Å, 3 Nd at 3.20–3.24 Å
B ×8 at 0.9362 0.9362 0.5163; neighbours 8 Co at 2.05–2.13 Å
B ×8 at 0.7500 0.0050 0.2619; neighbours 7 Co at 1.91–2.10 Å, 3 Nd at 3.31–3.46 Å
B ×2 at 0.7500 0.7500 0.1471; neighbours 1 B at 1.99 Å, 8 Co at 2.06–2.11 Å
B ×2 at 0.7500 0.7500 0.8933; neighbours 1 B at 1.99 Å, 8 Co at 2.11–2.14 Å
Volume 486.8 Å³ per formula unit, formation energy -16.85 eV per formula unit

ScRhSi
Space group Pnma (No. 62), 12 atoms in the conventional cell
Cell: a = 6.450 Å, b = 4.032 Å, c = 7.242 Å
Sc ×4 at 0.4896 0.2500 0.8101; neighbours 6 Si at 2.79–3.40 Å, 6 Rh at 2.86–3.09 Å, 6 Sc at 3.34–4.03 Å
Si ×4 at 0.7862 0.7500 0.8851; neighbours 4 Rh at 2.42–2.48 Å, 6 Sc at 2.79–3.40 Å
Rh ×4 at 0.6569 0.7500 0.5625; neighbours 4 Si at 2.42–2.48 Å, 6 Sc at 2.86–3.09 Å, 2 Rh at 3.00 Å
Volume 47.1 Å³ per formula unit, formation energy -3.38 eV per formula unit

Li8Fe3SnP6O24
Space group R3 (No. 146), 126 atoms in the conventional cell
Cell: a = 8.376 Å, c = 23.061 Å
Li ×9 at 0.6425 0.0017 0.7794; neighbours 4 O at 1.90–2.28 Å
Li ×3 at 0.3333 0.6667 0.7075; neighbours 3 O at 1.93 Å
Li ×9 at 0.9719 0.3022 0.9519; neighbours 4 O at 1.93–2.03 Å
Li ×3 at 0.6667 0.3333 0.8857; neighbours 3 O at 1.93 Å
Fe ×3 at 0.3333 0.6667 0.8201; neighbours 6 O at 2.01–2.22 Å
Fe ×3 at 0.6667 0.3333 0.9955; neighbours 6 O at 2.03–2.18 Å
Fe ×3 at 0.6667 0.3333 0.6837; neighbours 6 O at 2.19 Å
Sn ×3 at 0.0000 0.0000 0.8507; neighbours 6 O at 2.02–2.05 Å
P ×9 at 0.6970 0.7031 0.7466; neighbours 4 O at 1.52–1.55 Å
P ×9 at 0.0364 0.6665 0.9143; neighbours 4 O at 1.51–1.59 Å
O ×9 at 0.4873 0.6060 0.7536; neighbours 1 P at 1.53 Å, 2 Li at 1.90–1.93 Å, 1 Fe at 2.22 Å
O ×9 at 0.7429 0.8214 0.6920; neighbours 1 P at 1.53 Å, 1 Li at 1.93 Å, 1 Fe at 2.03 Å
O ×9 at 0.7656 0.5655 0.7443; neighbours 1 P at 1.52 Å, 1 Li at 1.90 Å, 1 Fe at 2.19 Å
O ×9 at 0.7847 0.8361 0.7988; neighbours 1 P at 1.55 Å, 1 Sn at 2.02 Å, 1 Li at 2.28 Å
O ×9 at 0.8855 0.4730 0.9319; neighbours 1 P at 1.53 Å, 2 Li at 1.93–1.95 Å, 1 Fe at 2.18 Å
O ×9 at 0.1060 0.6493 0.8554; neighbours 1 P at 1.51 Å, 1 Li at 1.96 Å, 1 Fe at 2.01 Å
O ×9 at 0.9361 0.7830 0.9056; neighbours 1 P at 1.59 Å, 1 Li at 2.03 Å, 1 Sn at 2.05 Å
O ×9 at 0.1878 0.7623 0.9594; neighbours 1 P at 1.52 Å, 1 Li at 1.94 Å, 1 Fe at 2.21 Å
Volume 467.0 Å³ per formula unit, formation energy -101.73 eV per formula unit